Relaxed crystal structures (computed, from a machine-learned potential, ±0.05 eV/atom)

Tb2FeSi2
Space group C2/m (No. 12), 20 atoms in the conventional cell
Cell: a = 10.532 Å, b = 4.126 Å, c = 10.003 Å, β = 119.18 °
Tb ×4; neighbours 6 Si at 2.87–3.18 Å, 2 Fe at 3.26 Å, 9 Tb at 3.48–4.13 Å
Tb ×4; neighbours 7 Si at 2.88–3.28 Å, 4 Fe at 2.97–3.13 Å, 7 Tb at 3.45–4.13 Å
Fe ×4; neighbours 4 Si at 2.34–2.49 Å, 6 Tb at 2.97–3.26 Å, 2 Fe at 3.08 Å
Si ×4; neighbours 1 Fe at 2.49 Å, 1 Si at 2.52 Å, 7 Tb at 2.88–3.18 Å
Si ×4; neighbours 3 Fe at 2.34–2.36 Å, 6 Tb at 2.87–3.28 Å
Volume 94.9 Å³ per formula unit, formation energy -0.718 eV/atom

---

TbFeSi
Space group P4/nmm (No. 129), 6 atoms in the conventional cell
Cell: a = 4.030 Å, c = 6.520 Å
Tb ×2; neighbours 4 Fe at 2.89 Å, 6 Si at 2.98–3.27 Å, 8 Tb at 3.70–4.03 Å
Fe ×2; neighbours 4 Si at 2.34 Å, 4 Fe at 2.85 Å, 4 Tb at 2.89 Å
Si ×2; neighbours 4 Fe at 2.34 Å, 6 Tb at 2.98–3.27 Å
Volume 52.9 Å³ per formula unit, formation energy -0.606 eV/atom

---

TbFeSi2
Space group P2_1/m (No. 11), 8 atoms in the conventional cell
Cell: a = 4.272 Å, b = 3.945 Å, c = 7.948 Å, β = 103.48 °
Tb ×2; neighbours 10 Si at 2.89–3.45 Å, 5 Fe at 3.06–3.43 Å, 6 Tb at 3.74–4.27 Å
Fe ×2; neighbours 5 Si at 2.24–2.33 Å, 2 Fe at 2.95 Å, 5 Tb at 3.06–3.43 Å
Si ×2; neighbours 1 Fe at 2.28 Å, 2 Si at 2.47 Å, 6 Tb at 3.00–3.21 Å
Si ×2; neighbours 4 Fe at 2.24–2.33 Å, 2 Si at 2.47 Å, 4 Tb at 2.89–3.45 Å
Volume 65.1 Å³ per formula unit, formation energy -0.694 eV/atom